Reactions of TeO2 with oxides of the 3d metals (computed, machine-learned potential, ±3 kcal/mol)

| element | reaction | reaction energy per formula unit formed (kcal/mol) | change in volume (%) |
| --- | --- | --- | --- |
| Mn | MnO + TeO2 → MnTeO3 | −10 | −3.7 |
| Co | CoO + TeO2 → CoTeO3 | −6 | −13.4 |
| Ni | NiO + TeO2 → NiTeO3 | −3 | −8.9 |
| Cu | CuO + TeO2 → CuTeO3 | −3 | 5.2 |
| Zn | ZnO + TeO2 → ZnTeO3 | −6 | 3.4 |

Reactions of CaO with oxides of group 5 (±0.18 eV)

element: V, Nb, Ta
reaction: V2O5 + 2 CaO -> Ca2V2O7, Nb2O5 + 2 CaO -> Ca2Nb2O7, Ta2O5 + 2 CaO -> Ca2Ta2O7
reaction energy per formula unit formed (eV): −2.82, −2.14, −2.00